Crystal structures (computed, ±1.2 kcal/mol per atom)

AuH11BC4N2I
Space group P-1 (No. 2), 40 atoms in the conventional cell
Cell: a = 6.047 Å, b = 9.120 Å, c = 9.449 Å, α = 114.08 °, β = 91.51 °, γ = 101.98 °
B ×2 at 0.6005 0.5729 0.7529; neighbours 2 H at 1.20 Å, 2 N at 1.53–1.59 Å
H ×2 at 0.2588 0.8422 0.9061; neighbours 1 C at 1.09 Å
H ×2 at 0.5450 0.8522 0.9699; neighbours 1 C at 1.09 Å
H ×2 at 0.4768 0.8468 0.7832; neighbours 1 C at 1.09 Å
H ×2 at 0.0397 0.5991 0.6992; neighbours 1 C at 1.09 Å
H ×2 at 0.2592 0.5925 0.5759; neighbours 1 C at 1.09 Å
H ×2 at 0.1478 0.4179 0.6147; neighbours 1 C at 1.09 Å
H ×2 at 0.2415 0.4290 0.8700; neighbours 1 C at 1.09 Å
H ×2 at 0.4027 0.6189 0.0212; neighbours 1 C at 1.09 Å
H ×2 at 0.1200 0.6037 0.9502; neighbours 1 C at 1.09 Å
H ×2 at 0.7314 0.6254 0.8700; neighbours 1 B at 1.20 Å
H ×2 at 0.6639 0.6264 0.6601; neighbours 1 B at 1.20 Å
Au ×1 at 0.0000 0.0000 0.5000; neighbours 2 I at 2.56 Å, 2 Au at 3.02 Å
Au ×1 at 0.5000 0.0000 0.5000; neighbours 2 C at 1.98 Å, 2 Au at 3.02 Å
C ×2 at 0.5398 0.2423 0.6105; neighbours 1 N at 1.16 Å, 1 Au at 1.98 Å
C ×2 at 0.4146 0.8038 0.8699; neighbours 3 H at 1.09 Å, 1 N at 1.49 Å
C ×2 at 0.1903 0.5525 0.6628; neighbours 3 H at 1.09 Å, 1 N at 1.48 Å
C ×2 at 0.2762 0.5633 0.9185; neighbours 3 H at 1.09 Å, 1 N at 1.48 Å
I ×2 at 0.0119 0.0570 0.7895; neighbours 1 Au at 2.56 Å
N ×2 at 0.3662 0.6203 0.8003; neighbours 3 C at 1.48 Å, 1 B at 1.59 Å
N ×2 at 0.5585 0.3837 0.6738; neighbours 1 C at 1.16 Å, 1 B at 1.53 Å
Volume 230.9 Å³ per formula unit, formation energy -65 kcal/mol

---

Sr4MgMn2Cl2O6
Space group Pmm2 (No. 25), 15 atoms in the conventional cell
Cell: a = 3.836 Å, b = 3.840 Å, c = 18.478 Å
Sr ×1 at 0.0000 0.0000 0.1082; neighbours 9 O at 2.59–2.77 Å
Sr ×1 at 0.5000 0.5000 0.9643; neighbours 7 O at 2.32–3.08 Å
Sr ×1 at 0.0000 0.0000 0.3033; neighbours 4 O at 2.51 Å, 5 Cl at 3.01–3.69 Å
Sr ×1 at 0.5000 0.5000 0.7461; neighbours 4 O at 2.36–2.51 Å
Mg ×1 at 0.5000 0.0000 0.5739; neighbours 1 O at 1.81 Å, 2 Cl at 2.32 Å
Mn ×1 at 0.5000 0.5000 0.2009; neighbours 5 O at 1.94–2.05 Å
Mn ×1 at 0.0000 0.0000 0.8607; neighbours 3 O at 1.98 Å
Cl ×1 at 0.5000 0.5000 0.3741; neighbours 4 Sr at 3.01 Å
Cl ×1 at 0.0000 0.0000 0.5028; neighbours 2 Mg at 2.32 Å, 1 Sr at 3.69 Å
O ×1 at 0.5000 0.0000 0.2158; neighbours 2 Mn at 1.94 Å, 4 Sr at 2.51–2.76 Å
O ×1 at 0.0000 0.5000 0.2160; neighbours 2 Mn at 1.94 Å, 4 Sr at 2.51–2.77 Å
O ×1 at 0.0000 0.5000 0.8335; neighbours 2 Mn at 1.98 Å, 4 Sr at 2.51–3.08 Å
O ×1 at 0.5000 0.0000 0.6718; neighbours 1 Mg at 1.81 Å, 2 Sr at 2.36 Å
O ×1 at 0.5000 0.5000 0.0899; neighbours 1 Mn at 2.05 Å, 5 Sr at 2.32–2.73 Å
O ×1 at 0.0000 0.0000 0.9683; neighbours 1 Mn at 1.99 Å, 5 Sr at 2.59–2.71 Å
Volume 272.2 Å³ per formula unit, formation energy -868 kcal/mol

---

LiInSe2
Space group Pna2_1 (No. 33), 16 atoms in the conventional cell
Cell: a = 7.171 Å, b = 8.385 Å, c = 6.779 Å
Li ×4 at 0.5874 0.8767 0.9997; neighbours 4 Se at 2.51–2.54 Å
In ×4 at 0.5800 0.3743 0.9982; neighbours 4 Se at 2.57 Å
Se ×4 at 0.0804 0.1304 0.6177; neighbours 2 Li at 2.51 Å, 2 In at 2.57 Å
Se ×4 at 0.4177 0.1212 0.1271; neighbours 2 Li at 2.53 Å, 2 In at 2.57 Å
Volume 101.9 Å³ per formula unit, formation energy -95 kcal/mol

---

EuCu4Sn2
Space group I4/mcm (No. 140), 28 atoms in the conventional cell
Cell: a = 8.077 Å, c = 7.735 Å
Eu ×4 at 0.5000 0.5000 0.2500; neighbours 8 Cu at 3.21 Å, 8 Sn at 3.59 Å, 2 Eu at 3.87 Å
Cu ×16 at 0.3639 0.8639 0.3381; neighbours 5 Cu at 2.51–3.11 Å, 4 Sn at 2.63–2.72 Å, 2 Eu at 3.21 Å
Sn ×8 at 0.1618 0.6618 0.5000; neighbours 8 Cu at 2.63–2.72 Å, 4 Eu at 3.59 Å
Volume 126.1 Å³ per formula unit, formation energy -53 kcal/mol
Same arrangement of atoms: SrNi4Sn2, SrCu4Sn2, LaNi4Sn2

---

Mo3Al
Space group Pm-3n (No. 223), 8 atoms in the conventional cell
Cell: a = 4.940 Å
Al ×2 at 0.0000 0.0000 0.0000; neighbours 12 Mo at 2.76 Å
Mo ×6 at 0.2500 0.0000 0.5000; neighbours 10 Mo at 2.47–3.02 Å, 4 Al at 2.76 Å
Volume 60.3 Å³ per formula unit, formation energy -20 kcal/mol
Same arrangement of atoms: Cr3Ge, Nb3Sn, Ta3Sb, Zr3Au

---

Sr3PN
Space group Pm-3m (No. 221), 5 atoms in the conventional cell
Cell: a = 5.029 Å
Sr ×3 at 0.0000 0.5000 0.5000; neighbours 2 N at 2.51 Å, 4 P at 3.56 Å
P ×1 at 0.0000 0.0000 0.0000; neighbours 12 Sr at 3.56 Å
N ×1 at 0.5000 0.5000 0.5000; neighbours 6 Sr at 2.51 Å
Volume 127.2 Å³ per formula unit, formation energy -107 kcal/mol
Same arrangement of atoms: RbTeO3, TlAgCl3, NdCrO3, TlNiF3


Crystal structure (±0.7 kcal/mol per atom)

PbVO4
Space group P-1 (No. 2), 24 atoms in the conventional cell
Cell: a = 6.924 Å, b = 6.989 Å, c = 7.303 Å, α = 89.10 °, β = 79.18 °, γ = 70.94 °
V ×2 at 0.8841 0.8036 0.1647; neighbours 4 O at 1.67–1.76 Å
V ×2 at 0.6497 0.6479 0.6793; neighbours 4 O at 1.62–1.77 Å
Pb ×2 at 0.1262 0.7081 0.6830; neighbours 6 O at 2.14–2.21 Å
Pb ×2 at 0.3656 0.8327 0.1910; neighbours 9 O at 2.47–3.04 Å
O ×2 at 0.6821 0.9529 0.0798; neighbours 1 V at 1.67 Å, 2 Pb at 2.47–2.59 Å
O ×2 at 0.8119 0.4014 0.6026; neighbours 1 V at 1.75 Å, 2 Pb at 2.15–2.65 Å
O ×2 at 0.7936 0.6208 0.2813; neighbours 1 V at 1.74 Å, 2 Pb at 2.21–3.04 Å
O ×2 at 0.8004 0.8108 0.6718; neighbours 1 V at 1.77 Å, 2 Pb at 2.15–2.51 Å
O ×2 at 0.9620 0.9633 0.2963; neighbours 1 V at 1.76 Å, 2 Pb at 2.17–2.60 Å
O ×2 at 0.5693 0.6223 0.8984; neighbours 1 V at 1.62 Å, 1 Pb at 2.52 Å
O ×2 at 0.0932 0.7094 0.9818; neighbours 1 V at 1.73 Å, 2 Pb at 2.15–2.97 Å
O ×2 at 0.4273 0.7338 0.5811; neighbours 1 V at 1.74 Å, 2 Pb at 2.14–3.00 Å
Volume 81.9 Å³ per formula unit, formation energy -249 kcal/mol